# Relaxed crystal structures (calculated, from a machine-learned potential, ±0.03 eV/atom)

### CsInI3
Space group Amm2 (No. 38), 10 atoms in the conventional cell
Cell: a = 5.987 Å, b = 8.477 Å, c = 8.480 Å
Cs ×2 at 0.5000 0.0000 0.0092; neighbours 12 I at 4.21–4.27 Å
In ×2 at 0.0000 0.0000 0.5127; neighbours 6 I at 2.99 Å
I ×2 at 0.5000 0.0000 0.5122; neighbours 2 In at 2.99 Å, 4 Cs at 4.21–4.27 Å
I ×4 at 0.0000 0.2485 0.2613; neighbours 2 In at 3.00 Å, 4 Cs at 4.23 Å
Volume 215.2 Å³ per formula unit, formation energy -1.051 eV/atom

---

### CsInI4
Space group P2_1/c (No. 14), 24 atoms in the conventional cell
Cell: a = 7.220 Å, b = 18.410 Å, c = 8.372 Å, β = 105.79 °
Cs ×4 at 0.6850 0.8682 0.2913; neighbours 11 I at 3.92–4.44 Å
In ×4 at 0.3114 0.8727 0.7045; neighbours 4 I at 2.70–2.73 Å
I ×4 at 0.8606 0.2585 0.3546; neighbours 1 In at 2.70 Å, 3 Cs at 4.30–4.44 Å
I ×4 at 0.7768 0.0480 0.5804; neighbours 1 In at 2.72 Å, 3 Cs at 4.05–4.07 Å
I ×4 at 0.6968 0.6554 0.2933; neighbours 1 In at 2.73 Å, 3 Cs at 3.92–4.22 Å
I ×4 at 0.7746 0.4535 0.5562; neighbours 1 In at 2.70 Å, 2 Cs at 3.97–4.09 Å
Volume 267.7 Å³ per formula unit, formation energy -1.061 eV/atom

---

### Cs2KInI6
Space group Fm-3m (No. 225), 40 atoms in the conventional cell
Cell: a = 12.246 Å
Cs ×8 at 0.7500 0.7500 0.2500; neighbours 12 I at 4.33 Å
K ×4 at 0.5000 0.5000 0.0000; neighbours 6 I at 3.25 Å
In ×4 at 0.5000 0.0000 0.0000; neighbours 6 I at 2.87 Å
I ×24 at 0.7343 0.0000 0.0000; neighbours 1 In at 2.87 Å, 1 K at 3.25 Å, 4 Cs at 4.33 Å
Volume 459.1 Å³ per formula unit, formation energy -1.271 eV/atom
Same arrangement of atoms: Ca2WSbO6, Ba2NdBiO6, Ba2NiReO6, Sr2CeZrO6

---

### Cs2RbInI6
Space group Fm-3m (No. 225), 40 atoms in the conventional cell
Cell: a = 12.442 Å
Cs ×8 at 0.2500 0.2500 0.2500; neighbours 12 I at 4.41 Å
Rb ×4 at 0.0000 0.5000 0.5000; neighbours 6 I at 3.35 Å
In ×4 at 0.0000 0.0000 0.5000; neighbours 6 I at 2.87 Å
I ×24 at 0.7306 0.5000 0.5000; neighbours 1 In at 2.87 Å, 1 Rb at 3.35 Å, 4 Cs at 4.41 Å
Volume 481.5 Å³ per formula unit, formation energy -1.260 eV/atom
Same arrangement of atoms: CaY2SnO6, Sr2AlNbO6, Ca2ZrSnO6, Cs2NaTbF6

---

# Relaxed crystal structures (±0.7 kcal/mol per atom)

### Cs2InSbI6
Space group Fm-3m (No. 225), 40 atoms in the conventional cell
Cell: a = 12.186 Å
Cs ×8 at 0.7500 0.7500 0.7500; neighbours 12 I at 4.31 Å
In ×4 at 0.5000 0.5000 0.5000; neighbours 6 I at 3.11 Å
Sb ×4 at 0.5000 0.0000 0.5000; neighbours 6 I at 2.98 Å
I ×24 at 0.7449 0.0000 0.5000; neighbours 1 Sb at 2.98 Å, 1 In at 3.11 Å, 4 Cs at 4.31 Å
Volume 452.3 Å³ per formula unit, formation energy -221 kcal/mol
Same arrangement of atoms: Rb2KErCl6, Cs2AgTaBr6, Cs2TlInBr6, Cs2CuPrI6

---

### Cs2KMoI6
Space group Fm-3m (No. 225), 40 atoms in the conventional cell
Cell: a = 12.055 Å
Cs ×8 at 0.2500 0.2500 0.7500; neighbours 12 I at 4.27 Å
K ×4 at 0.0000 0.0000 0.5000; neighbours 6 I at 3.25 Å
Mo ×4 at 0.5000 0.5000 0.0000; neighbours 6 I at 2.78 Å
I ×24 at 0.2306 0.0000 0.0000; neighbours 1 Mo at 2.78 Å, 1 K at 3.25 Å, 4 Cs at 4.27 Å
Volume 438.0 Å³ per formula unit, formation energy -262 kcal/mol
Same arrangement of atoms: Pb2AlNbO6, Sr2ZrNbO6, Cs2HgGaCl6, Cs2TlHgI6

---

### Cs2KNdI6
Space group Fm-3m (No. 225), 40 atoms in the conventional cell
Cell: a = 12.609 Å
Cs ×8 at 0.7500 0.7500 0.2500; neighbours 12 I at 4.46 Å
K ×4 at 0.0000 0.5000 0.5000; neighbours 6 I at 3.25 Å
Nd ×4 at 0.5000 0.0000 0.0000; neighbours 6 I at 3.05 Å
I ×24 at 0.7420 0.5000 0.5000; neighbours 1 Nd at 3.05 Å, 1 K at 3.25 Å, 4 Cs at 4.46 Å
Volume 501.2 Å³ per formula unit, formation energy -389 kcal/mol
Same arrangement of atoms: Rb2HgBiCl6, Ba2DyTaO6, Rb2ScAuBr6, Rb2LiYCl6

---

### Cs2KScI6
Space group Fm-3m (No. 225), 40 atoms in the conventional cell
Cell: a = 12.206 Å
Cs ×8 at 0.2500 0.7500 0.2500; neighbours 12 I at 4.32 Å
K ×4 at 0.0000 0.0000 0.5000; neighbours 6 I at 3.25 Å
Sc ×4 at 0.5000 0.0000 0.5000; neighbours 6 I at 2.85 Å
I ×24 at 0.2334 0.5000 0.5000; neighbours 1 Sc at 2.85 Å, 1 K at 3.25 Å, 4 Cs at 4.32 Å
Volume 454.7 Å³ per formula unit, formation energy -375 kcal/mol
Same arrangement of atoms: Sr2FeSbO6, Na2CuScF6, Ba2EuReO6, Rb2LiNdCl6

---

### Cs2KTaI6
Space group Fm-3m (No. 225), 40 atoms in the conventional cell
Cell: a = 12.105 Å
Cs ×8 at 0.7500 0.2500 0.2500; neighbours 12 I at 4.28 Å
K ×4 at 0.0000 0.0000 0.5000; neighbours 6 I at 3.24 Å
Ta ×4 at 0.0000 0.0000 0.0000; neighbours 6 I at 2.81 Å
I ×24 at 0.7323 0.0000 0.5000; neighbours 1 Ta at 2.81 Å, 1 K at 3.24 Å, 4 Cs at 4.28 Å
Volume 443.4 Å³ per formula unit, formation energy -269 kcal/mol
Same arrangement of atoms: Sr2ErReO6, Rb2KScF6, Cs2LiPrBr6, Eu2CrSbO6

---

### Cs3LaI6
Space group P4_2/m (No. 84), 20 atoms in the conventional cell
Cell: a = 10.473 Å, c = 8.592 Å
Cs ×2 at 0.5000 0.5000 0.5000; neighbours 8 I at 3.81–3.87 Å
Cs ×4 at 0.7311 0.0930 0.5000; neighbours 10 I at 3.78–4.34 Å
La ×2 at 0.0000 0.5000 0.5000; neighbours 6 I at 3.13–3.15 Å
I ×8 at 0.2040 0.5675 0.7560; neighbours 1 La at 3.15 Å, 5 Cs at 3.81–4.24 Å
I ×4 at 0.0738 0.2102 0.5000; neighbours 1 La at 3.13 Å, 4 Cs at 3.78–4.34 Å
Volume 471.2 Å³ per formula unit, formation energy -414 kcal/mol